Relaxed crystal structures (calculated, ±0.05 eV per atom)

BaSrLaBiO6
Space group P2/c (No. 13), 40 atoms in the conventional cell
Cell: a = 8.618 Å, b = 8.631 Å, c = 12.232 Å, β = 134.70 °
Ba ×2 at 0.5000 0.7326 0.7500; neighbours 10 O at 2.70–3.25 Å
Ba ×2 at 0.5000 0.7709 0.2500; neighbours 10 O at 2.65–3.21 Å
Sr ×2 at 0.0000 0.0000 0.0000; neighbours 6 O at 2.39–2.49 Å
Sr ×2 at 0.5000 0.5000 0.0000; neighbours 6 O at 2.42 Å
La ×2 at 0.0000 0.1879 0.2500; neighbours 8 O at 2.38–3.24 Å
La ×2 at 0.0000 0.2729 0.7500; neighbours 6 O at 2.37–2.73 Å
Bi ×2 at 0.0000 0.5000 0.5000; neighbours 6 O at 2.08–2.11 Å
Bi ×2 at 0.5000 0.0000 0.5000; neighbours 6 O at 2.06–2.15 Å
O ×4 at 0.6724 0.9774 0.9418; neighbours 1 Bi at 2.06 Å, 1 Sr at 2.39 Å, 2 Ba at 2.70–2.74 Å, 1 La at 3.24 Å
O ×4 at 0.7910 0.5782 0.0214; neighbours 1 Bi at 2.11 Å, 1 La at 2.37 Å, 1 Sr at 2.43 Å, 1 Ba at 2.72 Å
O ×4 at 0.9964 0.7270 0.9332; neighbours 1 Bi at 2.11 Å, 1 La at 2.38 Å, 1 Sr at 2.49 Å, 2 Ba at 3.14–3.21 Å
O ×4 at 0.6003 0.7708 0.5545; neighbours 1 Bi at 2.07 Å, 1 Sr at 2.42 Å, 1 La at 2.47 Å, 2 Ba at 3.08–3.18 Å
O ×4 at 0.8015 0.0550 0.7313; neighbours 1 Bi at 2.15 Å, 2 La at 2.44–2.61 Å, 1 Sr at 2.46 Å, 1 Ba at 3.15 Å
O ×4 at 0.7493 0.4342 0.7709; neighbours 1 Bi at 2.08 Å, 1 Sr at 2.43 Å, 2 Ba at 2.65–3.25 Å, 1 La at 2.73 Å
Volume 161.7 Å³ per formula unit, formation energy -26.07 eV per formula unit

---

Li2AlH38B5N6
Space group P-3c1 (No. 165), 104 atoms in the conventional cell
Cell: a = 7.531 Å, c = 15.871 Å
Li ×4 at 0.6667 0.3333 0.7219; neighbours 3 H at 1.98 Å, 3 B at 2.40 Å
Al ×2 at 0.0000 0.0000 0.5000; neighbours 6 N at 2.02 Å
B ×6 at 0.0000 0.3771 0.7500; neighbours 4 H at 1.22 Å, 2 Li at 2.40 Å
B ×4 at 0.6667 0.3333 0.5483; neighbours 4 H at 1.22 Å
H ×12 at 0.2535 0.1488 0.3721; neighbours 1 N at 1.02 Å
H ×12 at 0.3832 0.1628 0.4558; neighbours 1 N at 1.02 Å
H ×12 at 0.2538 0.9465 0.4080; neighbours 1 N at 1.02 Å
H ×12 at 0.0963 0.5188 0.7012; neighbours 1 B at 1.22 Å, 1 Li at 1.98 Å
H ×12 at 0.8829 0.2242 0.7102; neighbours 1 B at 1.22 Å
H ×4 at 0.6667 0.3333 0.4713; neighbours 1 B at 1.22 Å
H ×12 at 0.5354 0.1654 0.5735; neighbours 1 B at 1.22 Å
N ×12 at 0.2462 0.0724 0.4263; neighbours 3 H at 1.02 Å, 1 Al at 2.02 Å
Volume 389.8 Å³ per formula unit, formation energy -17.59 eV per formula unit

---

Rb2Te
Space group Pnma (No. 62), 12 atoms in the conventional cell
Cell: a = 7.773 Å, b = 6.010 Å, c = 10.406 Å
Rb ×4 at 0.4995 0.2500 0.7516; neighbours 8 Rb at 3.89–3.98 Å, 6 Te at 3.96–3.99 Å
Rb ×4 at 0.2521 0.2500 0.4166; neighbours 5 Te at 3.47–3.90 Å, 12 Rb at 3.97–5.23 Å
Te ×4 at 0.2505 0.2500 0.0832; neighbours 11 Rb at 3.47–3.99 Å
Volume 121.5 Å³ per formula unit, formation energy -3.45 eV per formula unit

---

Sr2NiMoO6
Space group Fm-3m (No. 225), 40 atoms in the conventional cell
Cell: a = 7.831 Å
Sr ×8 at 0.2500 0.2500 0.7500; neighbours 12 O at 2.77 Å
Ni ×4 at 0.5000 0.0000 0.0000; neighbours 6 O at 2.02 Å
Mo ×4 at 0.0000 0.0000 0.0000; neighbours 6 O at 1.90 Å
O ×24 at 0.5000 0.2574 0.0000; neighbours 1 Mo at 1.90 Å, 1 Ni at 2.02 Å, 4 Sr at 2.77 Å
Volume 120.1 Å³ per formula unit, formation energy -25.27 eV per formula unit
Same arrangement of atoms: Ba2SmSbO6, K2NaTlBr6, ZnPb2WO6, Ba2SmWO6

---

CsTa2P5O18
Space group P-1 (No. 2), 52 atoms in the conventional cell
Cell: a = 5.123 Å, b = 10.836 Å, c = 14.374 Å, α = 83.05 °, β = 86.99 °, γ = 84.50 °
Cs ×2 at 0.7090 0.8997 0.6188; neighbours 8 O at 3.07–3.46 Å
Ta ×2 at 0.7016 0.7113 0.9905; neighbours 6 O at 1.91–1.99 Å
Ta ×2 at 0.7523 0.4438 0.6457; neighbours 6 O at 1.90–2.00 Å
P ×2 at 0.2213 0.6298 0.5781; neighbours 4 O at 1.46–1.57 Å
P ×2 at 0.8114 0.1491 0.1406; neighbours 4 O at 1.45–1.59 Å
P ×2 at 0.2148 0.5554 0.1117; neighbours 4 O at 1.51–1.53 Å
P ×2 at 0.6984 0.7694 0.3334; neighbours 4 O at 1.46–1.61 Å
P ×2 at 0.5980 0.9140 0.1551; neighbours 4 O at 1.45–1.59 Å
O ×2 at 0.1769 0.4266 0.0838; neighbours 1 P at 1.53 Å, 1 Ta at 1.97 Å
O ×2 at 0.6768 0.8645 0.3977; neighbours 1 P at 1.46 Å, 2 Cs at 3.07–3.26 Å
O ×2 at 0.8146 0.1542 0.2411; neighbours 1 P at 1.45 Å, 2 Cs at 3.21–3.32 Å
O ×2 at 0.9427 0.8131 0.9190; neighbours 1 P at 1.55 Å, 1 Ta at 1.91 Å
O ×2 at 0.4342 0.5555 0.6417; neighbours 1 P at 1.56 Å, 1 Ta at 1.93 Å
O ×2 at 0.9559 0.5903 0.6234; neighbours 1 P at 1.55 Å, 1 Ta at 1.97 Å, 1 Cs at 3.46 Å
O ×2 at 0.2400 0.7644 0.5624; neighbours 1 P at 1.46 Å, 2 Cs at 3.08–3.12 Å
O ×2 at 0.9850 0.6471 0.0783; neighbours 1 P at 1.52 Å, 1 Ta at 1.99 Å
O ×2 at 0.6491 0.0324 0.8061; neighbours 1 P at 1.45 Å, 1 Cs at 3.19 Å
O ×2 at 0.5788 0.2303 0.0916; neighbours 1 P at 1.56 Å, 1 Ta at 1.92 Å
O ×2 at 0.5287 0.4032 0.9353; neighbours 1 P at 1.53 Å, 1 Ta at 1.97 Å
O ×2 at 0.2283 0.1744 0.7729; neighbours 2 P at 1.57–1.61 Å
O ×2 at 0.2547 0.5658 0.4855; neighbours 1 P at 1.57 Å, 1 Ta at 1.90 Å
O ×2 at 0.9234 0.6657 0.3495; neighbours 1 P at 1.54 Å, 1 Ta at 1.95 Å
O ×2 at 0.5500 0.2976 0.6757; neighbours 1 P at 1.54 Å, 1 Ta at 1.97 Å
O ×2 at 0.2091 0.9865 0.8891; neighbours 2 P at 1.59 Å
O ×2 at 0.7698 0.4526 0.7834; neighbours 1 P at 1.51 Å, 1 Ta at 2.00 Å
O ×2 at 0.5856 0.8371 0.0722; neighbours 1 P at 1.54 Å, 1 Ta at 1.94 Å
Volume 393.8 Å³ per formula unit, formation energy -69.09 eV per formula unit

---

Yb5Si3SO12
Space group P2_1/m (No. 11), 42 atoms in the conventional cell
Cell: a = 9.646 Å, b = 6.425 Å, c = 9.696 Å, β = 119.81 °
Yb ×2 at 0.7412 0.2500 0.2768; neighbours 5 O at 2.28–2.33 Å, 2 S at 2.85 Å
Yb ×2 at 0.7769 0.7500 0.5266; neighbours 5 O at 2.34–2.52 Å, 2 S at 2.80 Å
Yb ×2 at 0.9671 0.7500 0.2416; neighbours 5 O at 2.25–2.37 Å, 2 S at 2.86 Å
Yb ×4 at 0.3337 0.9953 0.1709; neighbours 9 O at 2.24–2.83 Å
Si ×2 at 0.5771 0.2500 0.4646; neighbours 4 O at 1.60–1.64 Å
Si ×2 at 0.9718 0.7500 0.8911; neighbours 4 O at 1.61–1.66 Å
Si ×2 at 0.6117 0.7500 0.0841; neighbours 4 O at 1.60–1.64 Å
S ×2 at 0.0000 0.5000 0.5000; neighbours 6 Yb at 2.80–2.86 Å
O ×4 at 0.3677 0.9490 0.6001; neighbours 1 Si at 1.63 Å, 3 Yb at 2.33–2.64 Å
O ×4 at 0.0835 0.4572 0.2201; neighbours 1 Si at 1.63 Å, 3 Yb at 2.25–2.70 Å
O ×4 at 0.2694 0.4514 0.8552; neighbours 1 Si at 1.63 Å, 3 Yb at 2.28–2.83 Å
O ×2 at 0.3821 0.2500 0.3532; neighbours 1 Si at 1.64 Å, 3 Yb at 2.28–2.34 Å
O ×2 at 0.8551 0.7500 0.9713; neighbours 1 Si at 1.66 Å, 3 Yb at 2.28–2.32 Å
O ×2 at 0.5312 0.7500 0.8898; neighbours 1 Si at 1.64 Å, 3 Yb at 2.30–2.34 Å
O ×2 at 0.3621 0.7500 0.3484; neighbours 1 Si at 1.60 Å, 2 Yb at 2.25 Å
O ×2 at 0.8417 0.2500 0.9773; neighbours 1 Si at 1.61 Å, 2 Yb at 2.24 Å
O ×2 at 0.5221 0.2500 0.8642; neighbours 1 Si at 1.60 Å, 2 Yb at 2.24 Å
Volume 260.7 Å³ per formula unit, formation energy -71.73 eV per formula unit

---

AgMgFeS2
Space group R3m (No. 160), 15 atoms in the conventional cell
Cell: a = 3.533 Å, c = 25.005 Å
Mg ×3 at 0.3333 0.6667 0.2259; neighbours 3 S at 2.49 Å
Fe ×3 at 0.0000 0.0000 0.0148; neighbours 6 S at 2.39–2.61 Å
Ag ×3 at 0.0000 0.0000 0.1400; neighbours 3 S at 2.78 Å
S ×3 at 0.0000 0.0000 0.2829; neighbours 3 Mg at 2.49 Å, 3 Fe at 2.61 Å
S ×3 at 0.6667 0.3333 0.0644; neighbours 3 Fe at 2.39 Å, 3 Ag at 2.78 Å
Volume 90.1 Å³ per formula unit, formation energy -2.24 eV per formula unit

---

K2CO3
Space group P2_1/c (No. 14), 24 atoms in the conventional cell
Cell: a = 5.598 Å, b = 9.746 Å, c = 6.779 Å, β = 99.59 °
K ×4 at 0.7361 0.7627 0.9702; neighbours 6 O at 2.60–2.77 Å
K ×4 at 0.2409 0.5826 0.2078; neighbours 9 O at 2.81–3.15 Å
C ×4 at 0.2472 0.5828 0.7504; neighbours 3 O at 1.29 Å
O ×4 at 0.0615 0.8467 0.2803; neighbours 1 C at 1.29 Å, 5 K at 2.63–2.98 Å
O ×4 at 0.4141 0.8615 0.1676; neighbours 1 C at 1.29 Å, 5 K at 2.60–3.15 Å
O ×4 at 0.7346 0.9563 0.6931; neighbours 1 C at 1.29 Å, 5 K at 2.62–3.01 Å
Volume 91.2 Å³ per formula unit, formation energy -11.96 eV per formula unit